# Crystal structure (calculated, ±0.05 eV per atom)

Er2ZnTl
Space group Fm-3m (No. 225), 16 atoms in the conventional cell
Cell: a = 7.265 Å
Er ×8 at 0.7500 0.7500 0.2500; neighbours 4 Tl at 3.15 Å, 4 Zn at 3.15 Å, 6 Er at 3.63 Å
Tl ×4 at 0.0000 0.0000 0.5000; neighbours 8 Er at 3.15 Å
Zn ×4 at 0.0000 0.5000 0.5000; neighbours 8 Er at 3.15 Å
Volume 95.8 Å³ per formula unit, formation energy -1.66 eV per formula unit
Same arrangement of atoms: Ba2AuSb, La2AgIn, LiSr2Pt, LiPm2Rh